## Relaxed crystal structure (calculated, ±0.05 eV/atom)

ErRuGa3
Space group Pm-3m (No. 221), 15 atoms in the conventional cell
Cell: a = 6.325 Å
Er ×3 at 0.5000 0.5000 0.0000
Ga ×1 at 0.5000 0.5000 0.5000
Ga ×8 at 0.2124 0.2124 0.7876
Ru ×3 at 0.0000 0.0000 0.5000
Volume 84.3 Å³ per formula unit, formation energy -0.658 eV/atom